# Relaxed crystal structures (computed, machine-learned potential, ±5 kJ/mol per atom)

KMg3
Space group Fm-3m (No. 225), 16 atoms in the conventional cell
Cell: a = 7.803 Å
K ×4 at 0.0000 0.0000 0.0000
Mg ×8 at 0.7500 0.7500 0.2500
Mg ×4 at 0.0000 0.0000 0.5000
Volume 118.8 Å³ per formula unit, formation energy 89 kJ/mol
Same arrangement of atoms: RbSr3, BaCa3, Na3La, Na3Eu

---

PrCoSi
Space group P4/nmm (No. 129), 6 atoms in the conventional cell, origin choice 2
Cell: a = 3.977 Å, c = 7.134 Å
Pr ×2 at 0.7500 0.7500 0.3184
Co ×2 at 0.7500 0.2500 0.0000
Si ×2 at 0.7500 0.7500 0.8268
Volume 56.4 Å³ per formula unit, formation energy -202 kJ/mol
Same arrangement of atoms: PrCoP, TbCoSi

---

Bi18U2O31
Space group P1 (No. 1), 51 atoms in the conventional cell
Cell: a = 3.840 Å, b = 3.920 Å, c = 62.252 Å, α = 88.56 °, β = 88.65 °, γ = 60.70 °
U ×1 at 0.4688 0.8372 0.9512
U ×1 at 0.1440 0.5251 0.9022
Bi ×1 at 0.7881 0.1666 0.0005
Bi ×1 at 0.1246 0.4393 0.0446
Bi ×1 at 0.7825 0.1060 0.0942
Bi ×1 at 0.6746 0.0089 0.1956
Bi ×1 at 0.3205 0.6390 0.1480
Bi ×1 at 0.8776 0.5589 0.2519
Bi ×1 at 0.6403 0.9657 0.3426
Bi ×1 at 0.3088 0.6663 0.2940
Bi ×1 at 0.8781 0.4429 0.3960
Bi ×1 at 0.2173 0.7237 0.4513
Bi ×1 at 0.5561 0.0078 0.5041
Bi ×1 at 0.8757 0.3318 0.5515
Bi ×1 at 0.8503 0.2691 0.6986
Bi ×1 at 0.2000 0.6446 0.6013
Bi ×1 at 0.5261 0.9550 0.6495
Bi ×1 at 0.1759 0.5805 0.7470
Bi ×1 at 0.5001 0.8955 0.7957
Bi ×1 at 0.8238 0.2102 0.8449
O ×1 at 0.7952 0.0979 0.0437
O ×1 at 0.4471 0.7644 0.0963
O ×1 at 0.7929 0.1186 0.1277
O ×1 at 0.3466 0.6701 0.1939
O ×1 at 0.6432 0.0444 0.2284
O ×1 at 0.0006 0.2736 0.3055
O ×1 at 0.2611 0.6696 0.4095
O ×1 at 0.3118 0.6209 0.3448
O ×1 at 0.6204 0.9785 0.3760
O ×1 at 0.8748 0.3601 0.5170
O ×1 at 0.8845 0.3907 0.4489
O ×1 at 0.2079 0.6617 0.5589
O ×1 at 0.2160 0.7011 0.4856
O ×1 at 0.5278 0.9781 0.6157
O ×1 at 0.5429 0.0056 0.5410
O ×1 at 0.8737 0.3094 0.5855
O ×1 at 0.8583 0.2844 0.6576
O ×1 at 0.1929 0.6287 0.6403
O ×1 at 0.1778 0.6029 0.7132
O ×1 at 0.5237 0.9339 0.6832
O ×1 at 0.5084 0.9093 0.7555
O ×1 at 0.8429 0.2535 0.7381
O ×1 at 0.8284 0.2272 0.8107
O ×1 at 0.1737 0.5591 0.7806
O ×1 at 0.1463 0.5446 0.8718
O ×1 at 0.4932 0.8772 0.8375
O ×1 at 0.4749 0.8526 0.9159
O ×1 at 0.8102 0.1966 0.8972
O ×1 at 0.7991 0.1670 0.9639
O ×1 at 0.1382 0.5077 0.9393
O ×1 at 0.4648 0.8114 0.9897
Volume 816.9 Å³ per formula unit, formation energy -5862 kJ/mol